# Crystal structure (computed, machine-learned potential, ±3 kJ/mol per atom)

Nd5As2ClO10
Space group C2/m (No. 12), 36 atoms in the conventional cell
Cell: a = 12.396 Å, b = 5.614 Å, c = 8.937 Å, β = 116.57 °
Nd ×4 at 0.4998 0.0000 0.7932
Nd ×4 at 0.2489 0.5000 0.6331
Nd ×2 at 0.0000 0.0000 0.5000
As ×4 at 0.7851 0.0000 0.1072
Cl ×2 at 0.5000 0.5000 0.0000
O ×8 at 0.3793 0.2468 0.5841
O ×8 at 0.8588 0.7650 0.2524
O ×4 at 0.6423 0.0000 0.1035
Volume 278.1 Å³ per formula unit, formation energy -5488 kJ/mol